Crystal structures of Dy2V2O7 (calculated, ±7 kJ/mol)

A) Fd-3m, 124.2 Å³ per formula unit, energy above the lowest 0.0 kJ/mol; a = 9.978 Å; origin choice 2
   Dy (0.000, 0.750, 0.250): 8 O at 2.16–2.44 Å
   V (0.000, 0.250, 0.250): 6 O at 1.94 Å
   O (0.625, 0.419, 0.125): 2 V at 1.94 Å, 2 Dy at 2.44 Å
   O (0.375, 0.875, 0.875): 4 Dy at 2.16 Å
B) Cm, 158.1 Å³ per formula unit, energy above the lowest 78.9 kJ/mol; a = 6.646 Å, b = 9.433 Å, c = 5.133 Å, β = 100.7 °
   Dy (1.000, 0.311, 0.501): 6 O at 2.20–2.29 Å
   V (0.260, 0.500, 0.099): 5 O at 1.77–2.48 Å
   V (0.747, 0.500, 0.902): 5 O at 1.80–2.39 Å
   O (0.270, 0.339, 0.288): 1 V at 1.79 Å, 2 Dy at 2.22–2.29 Å
   O (0.078, 0.500, 0.782): 2 V at 1.84–2.39 Å, 2 Dy at 2.29 Å
   O (0.918, 0.500, 0.225): 2 V at 1.82–2.48 Å, 2 Dy at 2.28 Å
   O (0.500, 0.500, 0.998): 2 V at 1.77–1.80 Å
   O (0.729, 0.339, 0.708): 1 V at 1.81 Å, 2 Dy at 2.20–2.26 Å


Crystal structures of BaSrDyWO6 (±6 kJ/mol)

a) P-1, 143.2 Å³ per formula unit, relative energy 0.4 kJ/mol
   Ba: 12 O at 2.74–3.44 Å
   Sr: 12 O at 2.57–3.29 Å
   Dy: 6 O at 2.19–2.28 Å
   W: 6 O at 1.93–2.00 Å
   O: 1 W at 1.93–2.00 Å, 1 Dy at 2.19–2.28 Å, 2 Sr at 2.57–3.29 Å, 2 Ba at 2.74–3.44 Å
b) F-43m, 144.4 Å³ per formula unit, relative energy 16.0 kJ/mol
   Ba: 12 O at 2.95 Å
   Sr: 12 O at 2.95 Å
   Dy: 6 O at 2.21 Å
   W: 6 O at 1.96 Å
   O: 1 W at 1.96 Å, 1 Dy at 2.21 Å, 2 Sr at 2.95 Å, 2 Ba at 2.95 Å
c) P2, 143.1 Å³ per formula unit, relative energy 0.0 kJ/mol
   Ba: 12 O at 2.66–3.41 Å
   Sr: 10 to 12 O at 2.53–3.27 Å
   Dy: 6 O at 2.20–2.27 Å
   W: 6 O at 1.93–2.00 Å
   O: 1 W at 1.93–2.00 Å, 1 Dy at 2.20–2.27 Å, 1 to 3 Ba at 2.66–3.41 Å, 1 to 3 Sr at 2.53–3.27 Å